## Relaxed crystal structures (computed, from a machine-learned potential, ±0.03 eV/atom)

### K2NaNb3O9
Space group P1 (No. 1), 30 atoms in the conventional cell
Cell: a = 3.984 Å, b = 7.990 Å, c = 12.577 Å, α = 108.26 °, β = 90.13 °, γ = 90.28 °
K ×1; neighbours 12 O at 2.73–2.97 Å
K ×1; neighbours 12 O at 2.72–2.95 Å
K ×1; neighbours 12 O at 2.73–2.96 Å
K ×1; neighbours 12 O at 2.72–2.96 Å
Na ×1; neighbours 9 O at 2.53–2.86 Å
Na ×1; neighbours 9 O at 2.53–2.84 Å
Nb ×1; neighbours 6 O at 1.88–2.14 Å
Nb ×1; neighbours 6 O at 1.87–2.14 Å
Nb ×1; neighbours 6 O at 1.87–2.15 Å
Nb ×1; neighbours 6 O at 1.86–2.16 Å
Nb ×1; neighbours 6 O at 1.87–2.15 Å
Nb ×1; neighbours 6 O at 1.88–2.13 Å
O ×1; neighbours 2 Nb at 1.88–2.14 Å, 4 K at 2.74–2.91 Å
O ×1; neighbours 2 Nb at 1.88–2.12 Å, 2 Na at 2.53–2.82 Å, 2 K at 2.84–2.96 Å
O ×1; neighbours 2 Nb at 1.89–2.11 Å, 2 Na at 2.53–2.82 Å, 2 K at 2.83–2.95 Å
O ×1; neighbours 2 Nb at 1.86–2.12 Å, 2 K at 2.74–2.84 Å, 1 Na at 2.79 Å
O ×1; neighbours 2 Nb at 1.87–2.14 Å, 2 K at 2.73–2.82 Å, 1 Na at 2.79 Å
O ×1; neighbours 2 Nb at 1.88–2.15 Å, 4 K at 2.74–2.91 Å
O ×1; neighbours 2 Nb at 1.88–2.12 Å, 3 K at 2.73–2.82 Å
O ×1; neighbours 2 Nb at 1.88–2.13 Å, 1 Na at 2.53 Å, 2 K at 2.81 Å
O ×1; neighbours 2 Nb at 1.88–2.12 Å, 1 Na at 2.53 Å, 3 K at 2.82–2.97 Å
O ×1; neighbours 2 Nb at 1.87–2.10 Å, 2 K at 2.72–2.82 Å, 1 Na at 2.83 Å
O ×1; neighbours 2 Nb at 1.87–2.11 Å, 2 K at 2.72–2.82 Å, 1 Na at 2.84 Å
O ×1; neighbours 2 Nb at 1.88–2.14 Å, 4 K at 2.73–2.93 Å
O ×1; neighbours 2 Nb at 1.88–2.16 Å, 4 K at 2.74–2.90 Å
O ×1; neighbours 2 Nb at 1.87–2.15 Å, 2 Na at 2.56–2.83 Å, 2 K at 2.82–2.93 Å
O ×1; neighbours 2 Nb at 1.87–2.13 Å, 2 Na at 2.54–2.83 Å, 2 K at 2.84–2.96 Å
O ×1; neighbours 2 Nb at 1.87–2.13 Å, 2 K at 2.74–2.91 Å, 2 Na at 2.79–2.86 Å
O ×1; neighbours 2 Nb at 1.88–2.12 Å, 3 K at 2.74–2.92 Å, 1 Na at 2.83 Å
O ×1; neighbours 2 Nb at 1.88–2.12 Å, 3 K at 2.73–2.92 Å, 1 Na at 2.78 Å
Volume 190.1 Å³ per formula unit, formation energy -2.741 eV/atom

### KNaPrNbO5
Space group P4/nmm (No. 129), 18 atoms in the conventional cell
Cell: a = 5.716 Å, c = 8.207 Å
K ×2; neighbours 12 O at 2.87–3.37 Å
Na ×2; neighbours 5 O at 2.26–2.29 Å
Pr ×2; neighbours 8 O at 2.47 Å
Nb ×2; neighbours 5 O at 1.83–1.95 Å
O ×8; neighbours 1 Nb at 1.95 Å, 1 Na at 2.29 Å, 2 Pr at 2.47 Å, 2 K at 3.37 Å
O ×2; neighbours 1 Nb at 1.83 Å, 1 Na at 2.26 Å, 4 K at 2.87 Å
Volume 134.1 Å³ per formula unit, formation energy -2.930 eV/atom
Same arrangement of atoms: KNaNdNbO5, KNaLaTaO5, KNaNdTaO5, KNaSmNbO5

### K2Na2Sm4Nb2O13
Space group C2/c (No. 15), 92 atoms in the conventional cell
Cell: a = 24.036 Å, b = 5.646 Å, c = 11.177 Å, β = 116.60 °
K ×8; neighbours 10 O at 2.79–3.24 Å
Na ×8; neighbours 5 O at 2.26–2.30 Å
Sm ×8; neighbours 7 O at 2.35–2.44 Å
Sm ×8; neighbours 7 O at 2.33–2.53 Å
Nb ×8; neighbours 5 O at 1.83–1.98 Å
O ×8; neighbours 1 Nb at 1.98 Å, 1 Na at 2.26 Å, 2 Sm at 2.37–2.42 Å, 2 K at 3.12–3.24 Å
O ×8; neighbours 1 Nb at 1.95 Å, 1 Na at 2.29 Å, 2 Sm at 2.44–2.53 Å, 2 K at 3.11–3.12 Å
O ×8; neighbours 1 Nb at 1.93 Å, 1 Na at 2.29 Å, 2 Sm at 2.40 Å, 2 K at 3.18–3.22 Å
O ×8; neighbours 1 Nb at 1.83 Å, 1 Na at 2.27 Å, 4 K at 2.79–2.92 Å
O ×4; neighbours 4 Sm at 2.36–2.38 Å
O ×8; neighbours 1 Nb at 1.95 Å, 1 Na at 2.30 Å, 2 Sm at 2.39 Å
O ×8; neighbours 4 Sm at 2.33–2.36 Å
Volume 339.1 Å³ per formula unit, formation energy -3.118 eV/atom

### KNaSmNbO5
Space group P4/nmm (No. 129), 18 atoms in the conventional cell
Cell: a = 5.665 Å, c = 8.186 Å
K ×2; neighbours 12 O at 2.85–3.37 Å
Na ×2; neighbours 5 O at 2.27 Å
Sm ×2; neighbours 8 O at 2.44 Å
Nb ×2; neighbours 5 O at 1.83–1.95 Å
O ×2; neighbours 1 Nb at 1.83 Å, 1 Na at 2.27 Å, 4 K at 2.85 Å
O ×8; neighbours 1 Nb at 1.95 Å, 1 Na at 2.27 Å, 2 Sm at 2.44 Å, 2 K at 3.37 Å
Volume 131.3 Å³ per formula unit, formation energy -2.931 eV/atom
Same arrangement of atoms: KNaGdTaO5, KNaPrNbO5, KNaPrTaO5, KNaNdNbO5

## Crystal structures of KNbF6 (±5 kJ/mol)

A) P4_2/mcm, 130.1 Å³ per formula unit, relative energy 0.0 kJ/mol; a = 5.212 Å, c = 9.581 Å
   K (0.000, 0.000, 0.250): 8 F at 2.57–2.99 Å
   Nb (0.500, 0.500, 0.000): 6 F at 1.89 Å
   F (0.242, 0.758, 0.000): 1 Nb at 1.90 Å, 2 K at 2.99 Å
   F (0.682, 0.682, 0.138): 1 Nb at 1.89 Å, 1 K at 2.57 Å
B) P4_2/mcm, 130.5 Å³ per formula unit, relative energy 0.0 kJ/mol; a = 5.221 Å, c = 9.573 Å
   K (0.000, 0.000, 0.250): 8 F at 2.58–2.99 Å
   Nb (0.500, 0.500, 0.500): 6 F at 1.89 Å
   F (0.682, 0.318, 0.361): 1 Nb at 1.89 Å, 1 K at 2.58 Å
   F (0.757, 0.243, 0.000): 1 Nb at 1.90 Å, 2 K at 2.99 Å